# Relaxed crystal structures (calculated, ±0.07 eV/atom)

### NiPdH20C4N4O12
Space group C2/m (No. 12), 84 atoms in the conventional cell
Cell: a = 9.922 Å, b = 14.886 Å, c = 6.933 Å, β = 133.20 °
Ni ×2 at 0.0000 0.5000 0.0000; neighbours 6 O at 2.04 Å
H ×8 at 0.0950 0.1026 0.8056; neighbours 1 N at 1.02 Å
H ×8 at 0.3720 0.4185 0.5707; neighbours 1 N at 1.02 Å
H ×8 at 0.9462 0.1565 0.7988; neighbours 1 N at 1.02 Å
H ×8 at 0.3931 0.1890 0.3808; neighbours 1 O at 0.98 Å
H ×8 at 0.5363 0.0535 0.3913; neighbours 1 O at 0.98 Å
Pd ×2 at 0.0000 0.0000 0.0000; neighbours 4 N at 2.04 Å
C ×8 at 0.8929 0.3202 0.9075; neighbours 2 O at 1.24–1.27 Å, 1 C at 1.56 Å
N ×8 at 0.9759 0.0957 0.7669; neighbours 3 H at 1.02 Å, 1 Pd at 2.04 Å
O ×8 at 0.8135 0.2466 0.8255; neighbours 1 C at 1.24 Å
O ×8 at 0.8178 0.3966 0.8559; neighbours 1 C at 1.27 Å, 1 Ni at 2.04 Å
O ×4 at 0.5000 0.1493 0.5000; neighbours 2 H at 0.98 Å
O ×4 at 0.0738 0.5000 0.3565; neighbours 2 H at 0.98 Å, 1 Ni at 2.04 Å
Volume 373.2 Å³ per formula unit, formation energy -0.890 eV/atom

### MgNp3
Space group I4/mmm (No. 139), 8 atoms in the conventional cell
Cell: a = 4.532 Å, c = 9.182 Å
Mg ×2 at 0.0000 0.0000 0.0000; neighbours 12 Np at 3.20–3.23 Å
Np ×2 at 0.5000 0.5000 0.0000; neighbours 4 Mg at 3.20 Å, 12 Np at 3.23–4.53 Å
Np ×4 at 0.0000 0.5000 0.2500; neighbours 14 Np at 3.20–4.59 Å, 4 Mg at 3.23 Å
Volume 94.3 Å³ per formula unit, formation energy 0.337 eV/atom


# Mixtures of solids and their lowest-energy products at 0 K

PdO + ThO2: no products of lower energy found
WBr4 + CaBr2: no products of lower energy found